## Crystal structures (calculated, ±0.05 eV per atom)

LiFe2F5
Space group P2_1 (No. 4), 32 atoms in the conventional cell
Cell: a = 7.790 Å, b = 6.110 Å, c = 8.547 Å, β = 90.02 °
Li ×2 at 0.1435 0.7342 0.6722; neighbours 4 F at 1.81–1.90 Å
Li ×2 at 0.3554 0.7661 0.1735; neighbours 4 F at 1.81–1.90 Å
Fe ×2 at 0.0004 0.9868 0.9901; neighbours 6 F at 2.00–2.09 Å
Fe ×2 at 0.0844 0.2640 0.6395; neighbours 5 F at 1.95–2.22 Å
Fe ×2 at 0.4157 0.2353 0.1382; neighbours 5 F at 1.95–2.22 Å
Fe ×2 at 0.5007 0.0136 0.5102; neighbours 6 F at 2.00–2.09 Å
F ×2 at 0.0234 0.5745 0.5158; neighbours 1 Li at 1.90 Å, 2 Fe at 1.95–2.22 Å
F ×2 at 0.1105 0.9899 0.7787; neighbours 1 Li at 1.83 Å, 2 Fe at 2.00–2.06 Å
F ×2 at 0.1259 0.4892 0.8012; neighbours 1 Li at 1.86 Å, 2 Fe at 1.98–2.04 Å
F ×2 at 0.1391 0.7440 0.0972; neighbours 1 Li at 1.81 Å, 2 Fe at 2.05 Å
F ×2 at 0.1645 0.2319 0.0714; neighbours 3 Fe at 2.04–2.09 Å
F ×2 at 0.3351 0.2687 0.5712; neighbours 3 Fe at 2.04–2.09 Å
F ×2 at 0.3590 0.7564 0.5944; neighbours 1 Li at 1.81 Å, 2 Fe at 2.05 Å
F ×2 at 0.3907 0.5093 0.2775; neighbours 1 Li at 1.82 Å, 2 Fe at 2.00–2.06 Å
F ×2 at 0.3748 0.0120 0.3011; neighbours 1 Li at 1.86 Å, 2 Fe at 1.98–2.04 Å
F ×2 at 0.4749 0.9238 0.0162; neighbours 1 Li at 1.90 Å, 2 Fe at 1.95–2.22 Å
Volume 101.7 Å³ per formula unit, formation energy -20.61 eV per formula unit

---

La2RuO5
Space group P2_1/c (No. 14), 32 atoms in the conventional cell
Cell: a = 9.116 Å, b = 5.835 Å, c = 7.907 Å, β = 100.32 °
La ×4 at 0.5529 0.7374 0.3783; neighbours 10 O at 2.34–3.23 Å
La ×4 at 0.8302 0.2492 0.9602; neighbours 11 O at 2.34–3.39 Å
Ru ×4 at 0.8511 0.7445 0.2111; neighbours 6 O at 1.93–2.08 Å
O ×4 at 0.5758 0.1647 0.8967; neighbours 4 La at 2.34–2.36 Å
O ×4 at 0.1483 0.1660 0.0389; neighbours 2 Ru at 2.03–2.05 Å, 3 La at 2.43–2.90 Å
O ×4 at 0.9752 0.4462 0.2086; neighbours 2 Ru at 1.98–2.08 Å, 4 La at 2.45–3.39 Å
O ×4 at 0.7249 0.4865 0.7219; neighbours 1 Ru at 1.96 Å, 5 La at 2.40–3.23 Å
O ×4 at 0.6864 0.9591 0.6289; neighbours 1 Ru at 1.93 Å, 5 La at 2.49–3.20 Å
Volume 103.4 Å³ per formula unit, formation energy -22.10 eV per formula unit

---

Na2In2Sb3
Space group P2_1/c (No. 14), 56 atoms in the conventional cell
Cell: a = 14.544 Å, b = 7.522 Å, c = 15.509 Å, β = 90.17 °
Na ×4 at 0.1410 0.9477 0.0134; neighbours 6 Sb at 3.23–3.45 Å, 1 In at 3.54 Å
Na ×4 at 0.6565 0.5867 0.9754; neighbours 5 Sb at 3.17–3.42 Å, 1 In at 3.51 Å, 2 Na at 4.03–4.06 Å
Na ×4 at 0.9169 0.5497 0.8831; neighbours 5 Sb at 3.18–3.69 Å, 2 In at 3.31–3.52 Å, 1 Na at 4.06 Å
Na ×4 at 0.4370 0.9011 0.0859; neighbours 5 Sb at 3.09–3.64 Å, 1 In at 3.40 Å, 2 Na at 3.56–4.03 Å
In ×4 at 0.6803 0.2926 0.1494; neighbours 4 Sb at 2.79–2.93 Å, 1 Na at 3.51 Å, 1 In at 3.51 Å
In ×4 at 0.0928 0.7885 0.2737; neighbours 4 Sb at 2.80–2.86 Å, 2 Na at 3.31–3.52 Å, 1 In at 3.51 Å
In ×4 at 0.8155 0.7649 0.1624; neighbours 4 Sb at 2.80–2.91 Å, 1 Na at 3.54 Å
In ×4 at 0.5869 0.7743 0.2433; neighbours 4 Sb at 2.81–2.89 Å, 1 Na at 3.40 Å
Sb ×4 at 0.9771 0.9714 0.1587; neighbours 3 In at 2.80–2.82 Å, 3 Na at 3.23–3.59 Å
Sb ×4 at 0.8442 0.4495 0.0701; neighbours 3 In at 2.80–2.93 Å, 4 Na at 3.18–3.55 Å
Sb ×4 at 0.6563 0.9460 0.0898; neighbours 3 In at 2.79–2.91 Å, 4 Na at 3.21–3.45 Å
Sb ×4 at 0.7527 0.8351 0.8304; neighbours 2 In at 2.86–2.88 Å, 1 Sb at 2.87 Å, 4 Na at 3.24–3.64 Å
Sb ×4 at 0.5151 0.4913 0.1448; neighbours 3 In at 2.81–2.83 Å, 3 Na at 3.17–3.42 Å
Sb ×4 at 0.7417 0.2161 0.8230; neighbours 2 In at 2.84 Å, 1 Sb at 2.87 Å, 3 Na at 3.09–3.69 Å
Volume 212.1 Å³ per formula unit, formation energy -2.31 eV per formula unit

---

Li3V4O3F9
Space group P1 (No. 1), 38 atoms in the conventional cell
Cell: a = 5.042 Å, b = 5.395 Å, c = 16.914 Å, α = 87.81 °, β = 82.30 °, γ = 62.28 °
Li ×1 at 0.9178 0.4862 0.6874; neighbours 2 O at 1.92 Å, 2 F at 1.94–2.22 Å
Li ×1 at 0.9058 0.9646 0.1788; neighbours 3 F at 1.88–2.37 Å, 2 O at 1.90–2.25 Å
Li ×1 at 0.6692 0.6055 0.0499; neighbours 2 O at 1.90–1.97 Å, 2 F at 1.93–2.13 Å
Li ×1 at 0.3248 0.9220 0.4504; neighbours 5 F at 1.92–2.28 Å, 1 O at 1.94 Å
Li ×1 at 0.1957 0.8318 0.8003; neighbours 4 F at 1.87–2.27 Å, 2 O at 2.19–2.29 Å
Li ×1 at 0.0608 0.5498 0.3249; neighbours 4 F at 1.88–2.20 Å, 2 O at 2.24–2.27 Å
V ×1 at 0.9710 0.9931 0.9963; neighbours 1 O at 1.78 Å, 5 F at 1.93–2.08 Å
V ×1 at 0.9887 0.5141 0.4970; neighbours 1 O at 1.83 Å, 5 F at 1.96–2.03 Å
V ×1 at 0.7428 0.6442 0.8760; neighbours 2 O at 1.90 Å, 4 F at 1.95–2.02 Å
V ×1 at 0.5033 0.2921 0.7516; neighbours 2 O at 1.82–1.90 Å, 4 F at 2.00–2.07 Å
V ×1 at 0.5347 0.7385 0.2474; neighbours 2 O at 1.85–1.89 Å, 4 F at 2.02–2.06 Å
V ×1 at 0.7593 0.0908 0.3720; neighbours 2 O at 1.86–1.88 Å, 4 F at 2.02–2.04 Å
V ×1 at 0.2539 0.8613 0.6292; neighbours 1 O at 1.81 Å, 5 F at 1.94–2.05 Å
V ×1 at 0.2158 0.3773 0.1276; neighbours 1 O at 1.83 Å, 5 F at 1.91–2.05 Å
O ×1 at 0.7914 0.7984 0.9687; neighbours 2 V at 1.78–1.90 Å, 1 Li at 1.90 Å
O ×1 at 0.7557 0.7982 0.4355; neighbours 2 V at 1.83–1.88 Å, 2 Li at 1.94–2.27 Å
O ×1 at 0.7059 0.9469 0.2808; neighbours 2 V at 1.85 Å, 2 Li at 1.90–2.24 Å
O ×1 at 0.6667 0.5020 0.7853; neighbours 2 V at 1.82–1.90 Å, 2 Li at 1.92–2.19 Å
O ×1 at 0.8102 0.6092 0.1527; neighbours 2 V at 1.83–1.89 Å, 2 Li at 1.97–2.25 Å
O ×1 at 0.2412 0.5795 0.6888; neighbours 2 V at 1.81–1.90 Å, 2 Li at 1.92–2.29 Å
F ×1 at 0.7674 0.9533 0.8097; neighbours 1 Li at 1.93 Å, 2 V at 2.01 Å
F ×1 at 0.7287 0.3475 0.9500; neighbours 2 V at 1.93–2.01 Å, 1 Li at 2.13 Å
F ×1 at 0.7002 0.6649 0.5980; neighbours 1 Li at 1.94 Å, 2 V at 1.99–2.01 Å
F ×1 at 0.8499 0.2541 0.4640; neighbours 2 V at 1.96–2.02 Å, 1 Li at 2.21 Å
F ×1 at 0.8328 0.1356 0.6571; neighbours 2 V at 1.94–2.03 Å, 1 Li at 2.22 Å
F ×1 at 0.2905 0.8695 0.9011; neighbours 1 Li at 1.87 Å, 2 V at 2.00 Å
F ×1 at 0.7889 0.4119 0.3121; neighbours 1 Li at 1.88 Å, 2 V at 2.02 Å
F ×1 at 0.2163 0.8561 0.3474; neighbours 2 Li at 1.99–2.20 Å, 2 V at 2.04–2.06 Å
F ×1 at 0.2099 0.7070 0.5272; neighbours 1 Li at 1.92 Å, 2 V at 1.96–2.03 Å
F ×1 at 0.6709 0.1694 0.0994; neighbours 1 Li at 1.88 Å, 2 V at 2.03–2.08 Å
F ×1 at 0.1774 0.4378 0.8448; neighbours 2 V at 1.95–2.00 Å, 1 Li at 2.27 Å
F ×1 at 0.3035 0.5268 0.2229; neighbours 1 Li at 1.95 Å, 2 V at 2.02–2.06 Å
F ×1 at 0.3113 0.0476 0.7219; neighbours 1 Li at 1.94 Å, 2 V at 2.02–2.07 Å
F ×1 at 0.3074 0.3279 0.4016; neighbours 2 Li at 1.89–2.28 Å, 2 V at 2.03 Å
F ×1 at 0.2454 0.7016 0.0669; neighbours 2 Li at 1.93–2.37 Å, 2 V at 2.02–2.05 Å
F ×1 at 0.2501 0.1735 0.5561; neighbours 2 V at 2.02–2.05 Å, 1 Li at 2.17 Å
F ×1 at 0.2234 0.0528 0.1892; neighbours 1 Li at 1.90 Å, 2 V at 1.99–2.03 Å
F ×1 at 0.1634 0.2194 0.0356; neighbours 2 V at 1.91–2.05 Å
Volume 201.7 Å³ per formula unit, formation energy -55.89 eV per formula unit


## Crystal structure (±5 kJ/mol per atom)

### Fe2Ge
Space group P-3m1 (No. 164), 6 atoms in the conventional cell
Cell: a = 4.087 Å, c = 5.020 Å
Fe ×1 at 0.0000 0.0000 0.0000; neighbours 8 Fe at 2.51–2.56 Å, 6 Ge at 2.78 Å
Fe ×1 at 0.0000 0.0000 0.5000; neighbours 8 Fe at 2.51–2.81 Å, 6 Ge at 2.58 Å
Fe ×2 at 0.6667 0.3333 0.8031; neighbours 5 Ge at 2.41–2.56 Å, 9 Fe at 2.56–3.08 Å
Ge ×2 at 0.6667 0.3333 0.2929; neighbours 11 Fe at 2.41–2.78 Å
Volume 36.3 Å³ per formula unit, formation energy -10 kJ/mol
Same arrangement of atoms: Fe2Si